Relaxed crystal structure (calculated, ±0.05 eV per atom)

### Mg6TiCo
Space group Amm2 (No. 38), 16 atoms in the conventional cell
Cell: a = 4.747 Å, b = 5.998 Å, c = 10.896 Å
Mg ×4 at 0.5000 0.7410 0.0825; neighbours 2 Co at 2.83–3.39 Å, 8 Mg at 2.89–3.13 Å, 2 Ti at 3.02 Å
Mg ×2 at 0.5000 0.0000 0.3278; neighbours 10 Mg at 2.95–3.13 Å, 2 Co at 3.01 Å
Mg ×4 at 0.0000 0.2591 0.4218; neighbours 8 Mg at 2.89–3.18 Å, 2 Ti at 2.90–3.32 Å, 2 Co at 3.05 Å
Mg ×2 at 0.0000 0.0000 0.1670; neighbours 10 Mg at 2.95–3.18 Å, 2 Ti at 3.01 Å
Ti ×2 at 0.0000 0.5000 0.1907; neighbours 2 Co at 2.68 Å, 10 Mg at 2.90–3.32 Å
Co ×2 at 0.5000 0.5000 0.3055; neighbours 2 Ti at 2.68 Å, 10 Mg at 2.83–3.39 Å
Volume 155.1 Å³ per formula unit, formation energy 1.12 eV per formula unit